# Crystal structures (computed, machine-learned potential, ±0.05 eV/atom)

### Lu2Ni12Ga5
Space group P6_3/mmc (No. 194), 38 atoms in the conventional cell
Cell: a = 8.360 Å, c = 8.245 Å
Lu ×2; neighbours 18 Ni at 2.85–3.27 Å, 2 Lu at 4.12 Å
Lu ×2; neighbours 8 Ga at 2.94–3.17 Å, 12 Ni at 2.95–3.08 Å
Ga ×4; neighbours 4 Ga at 2.37–2.57 Å, 9 Ni at 2.61–2.83 Å, 1 Lu at 2.94 Å
Ga ×6; neighbours 8 Ni at 2.42–2.47 Å, 2 Ga at 2.57 Å, 2 Lu at 3.17 Å
Ni ×12; neighbours 4 Ga at 2.47–2.83 Å, 6 Ni at 2.47–2.67 Å, 2 Lu at 2.85–2.95 Å
Ni ×12; neighbours 3 Ga at 2.42–2.61 Å, 6 Ni at 2.43–2.53 Å, 3 Lu at 3.08–3.27 Å
Volume 249.5 Å³ per formula unit, formation energy -0.361 eV/atom

### Li4Ni2Mn3Ti3O16
Space group P1 (No. 1), 28 atoms in the conventional cell
Cell: a = 5.752 Å, b = 5.753 Å, c = 9.512 Å, α = 89.92 °, β = 89.78 °, γ = 60.24 °
Li ×1; neighbours 4 O at 1.90–2.05 Å
Li ×1; neighbours 4 O at 1.75–1.94 Å
Li ×1; neighbours 4 O at 1.75–1.91 Å
Li ×1; neighbours 4 O at 1.89–2.03 Å
Ti ×1; neighbours 6 O at 1.83–2.08 Å, 1 Mn at 2.86 Å, 1 Ti at 2.87 Å
Ti ×1; neighbours 6 O at 1.84–2.07 Å, 1 Mn at 2.83 Å, 1 Ti at 2.87 Å
Ti ×1; neighbours 6 O at 1.94–1.97 Å, 2 Mn at 2.84 Å
Mn ×1; neighbours 6 O at 1.87–1.96 Å, 2 Ti at 2.83–2.86 Å
Mn ×1; neighbours 6 O at 1.89–1.92 Å, 1 Ti at 2.84 Å
Mn ×1; neighbours 6 O at 1.89–1.93 Å, 1 Ti at 2.84 Å
Ni ×1; neighbours 6 O at 2.06–2.13 Å
Ni ×1; neighbours 6 O at 2.06–2.13 Å
O ×1; neighbours 1 Li at 1.91 Å, 1 Mn at 1.92 Å, 1 Ti at 1.94 Å, 1 Ni at 2.06 Å
O ×1; neighbours 2 Ti at 1.83–2.07 Å, 1 Li at 1.89 Å, 1 Ni at 2.11 Å
O ×1; neighbours 1 Mn at 1.92 Å, 2 Ti at 1.96 Å, 1 Li at 2.05 Å
O ×1; neighbours 1 Li at 1.75 Å, 1 Mn at 1.90 Å, 2 Ti at 1.95 Å
O ×1; neighbours 1 Li at 1.75 Å, 2 Mn at 1.91 Å, 1 Ti at 1.96 Å
O ×1; neighbours 1 Li at 1.90 Å, 1 Mn at 1.92 Å, 1 Ti at 1.94 Å, 1 Ni at 2.06 Å
O ×1; neighbours 1 Mn at 1.87 Å, 1 Li at 1.92 Å, 1 Ti at 2.00 Å, 1 Ni at 2.13 Å
O ×1; neighbours 1 Ti at 1.92 Å, 1 Mn at 1.93 Å, 1 Li at 1.94 Å, 1 Ni at 2.13 Å
O ×1; neighbours 2 Ti at 1.84–2.08 Å, 1 Li at 1.94 Å, 1 Ni at 2.06 Å
O ×1; neighbours 1 Li at 1.85 Å, 2 Mn at 1.92 Å, 1 Ni at 2.07 Å
O ×1; neighbours 1 Mn at 1.89 Å, 1 Li at 1.91 Å, 1 Ti at 1.95 Å, 1 Ni at 2.10 Å
O ×1; neighbours 1 Mn at 1.89 Å, 1 Li at 1.90 Å, 1 Ti at 1.96 Å, 1 Ni at 2.09 Å
O ×1; neighbours 2 Mn at 1.92 Å, 1 Ti at 1.97 Å, 1 Li at 2.03 Å
O ×1; neighbours 1 Li at 1.86 Å, 1 Ti at 1.91 Å, 1 Mn at 1.96 Å, 1 Ni at 2.08 Å
O ×1; neighbours 2 Mn at 1.91 Å, 1 Li at 1.95 Å, 1 Ni at 2.13 Å
O ×1; neighbours 1 Li at 1.88 Å, 1 Mn at 1.90 Å, 1 Ti at 1.99 Å, 1 Ni at 2.07 Å
Volume 273.3 Å³ per formula unit, formation energy -2.345 eV/atom

### LiCrTiV2O10
Space group C2 (No. 5), 30 atoms in the conventional cell
Cell: a = 9.143 Å, b = 9.272 Å, c = 4.511 Å, β = 92.88 °
Li ×2; neighbours 6 O at 1.99–2.35 Å
Ti ×2; neighbours 4 O at 1.80–1.83 Å
V ×4; neighbours 5 O at 1.60–1.98 Å
Cr ×2; neighbours 4 O at 1.69 Å
O ×4; neighbours 1 Cr at 1.69 Å, 1 V at 1.89 Å
O ×4; neighbours 1 V at 1.60 Å, 1 Li at 2.35 Å
O ×4; neighbours 1 Cr at 1.70 Å, 1 V at 1.98 Å, 1 Li at 1.99 Å
O ×4; neighbours 1 Ti at 1.80 Å, 1 V at 1.89 Å, 1 Li at 1.99 Å
O ×4; neighbours 1 V at 1.78 Å, 1 Ti at 1.83 Å
Volume 191.0 Å³ per formula unit, formation energy -2.304 eV/atom

# Crystal structure (±0.05 eV per atom)

Y2HgAl
Space group Fm-3m (No. 225), 16 atoms in the conventional cell
Cell: a = 7.286 Å
Y ×8 at 0.2500 0.7500 0.7500; neighbours 4 Al at 3.15 Å, 4 Hg at 3.15 Å, 6 Y at 3.64 Å
Al ×4 at 0.5000 0.0000 0.5000; neighbours 8 Y at 3.15 Å
Hg ×4 at 0.5000 0.0000 0.0000; neighbours 8 Y at 3.15 Å
Volume 96.7 Å³ per formula unit, formation energy −2.17 eV per formula unit
Same arrangement of atoms: Nd2AgGa, LiTm2Rh, Tm2RhZn, Lu2OsAl